Crystal structure (calculated, machine-learned potential, ±0.03 eV/atom)

### Tl2Ba2Fe3O10
Space group Pm (No. 6), 17 atoms in the conventional cell
Cell: a = 3.802 Å, b = 3.570 Å, c = 17.853 Å, β = 90.01 °
Ba ×1 at 0.2059 0.5000 0.2673; neighbours 9 O at 2.60–3.25 Å
Ba ×1 at 0.7055 0.0000 0.7293; neighbours 9 O at 2.50–3.22 Å
Tl ×1 at 0.7001 0.0000 0.4340; neighbours 6 O at 1.97–2.68 Å
Tl ×1 at 0.1994 0.5000 0.5636; neighbours 6 O at 1.98–2.68 Å
Fe ×1 at 0.2056 0.5000 0.8653; neighbours 5 O at 1.86–1.96 Å
Fe ×1 at 0.7059 0.0000 0.1349; neighbours 5 O at 1.87–1.96 Å
Fe ×1 at 0.7056 0.5000 0.9861; neighbours 5 O at 1.92–2.09 Å
O ×1 at 0.7056 0.5000 0.8692; neighbours 3 Fe at 1.90–2.09 Å, 2 Ba at 3.07 Å
O ×1 at 0.2060 0.5000 0.6746; neighbours 1 Tl at 1.98 Å, 4 Ba at 2.78 Å
O ×1 at 0.2056 0.0000 0.8198; neighbours 2 Fe at 1.96 Å, 2 Ba at 2.50 Å
O ×1 at 0.7219 0.0000 0.5490; neighbours 5 Tl at 2.06–2.68 Å, 1 Ba at 3.22 Å
O ×1 at 0.7057 0.0000 0.0304; neighbours 3 Fe at 1.87–1.95 Å
O ×1 at 0.7060 0.5000 0.1663; neighbours 2 Fe at 1.87 Å, 2 Ba at 2.62 Å
O ×1 at 0.7065 0.0000 0.3234; neighbours 1 Tl at 1.97 Å, 4 Ba at 2.79 Å
O ×1 at 0.2059 0.0000 0.1611; neighbours 2 Fe at 1.96 Å, 2 Ba at 2.60 Å
O ×1 at 0.2217 0.5000 0.4493; neighbours 5 Tl at 2.04–2.68 Å, 1 Ba at 3.25 Å
O ×1 at 0.2056 0.5000 0.9695; neighbours 3 Fe at 1.86–1.92 Å
Volume 242.3 Å³ per formula unit, formation energy -1.641 eV/atom